Relaxed crystal structure (computed, machine-learned potential, ±0.03 eV per atom)

### Ba2MgMo4Se4O22
Space group P1 (No. 1), 33 atoms in the conventional cell
Cell: a = 7.572 Å, b = 7.833 Å, c = 8.966 Å, α = 89.32 °, β = 65.82 °, γ = 88.76 °
Ba ×1; neighbours 10 O at 2.71–3.12 Å
Ba ×1; neighbours 10 O at 2.66–3.37 Å
Mg ×1; neighbours 5 O at 1.97–2.20 Å
Mo ×1; neighbours 6 O at 1.70–2.31 Å
Mo ×1; neighbours 6 O at 1.71–2.35 Å
Mo ×1; neighbours 6 O at 1.71–2.20 Å
Mo ×1; neighbours 6 O at 1.72–2.22 Å
Se ×1; neighbours 3 O at 1.69–1.74 Å
Se ×1; neighbours 3 O at 1.70 Å
Se ×1; neighbours 3 O at 1.69 Å
Se ×1; neighbours 3 O at 1.68–1.74 Å
O ×1; neighbours 1 Mo at 1.72 Å, 1 Ba at 2.66 Å
O ×1; neighbours 2 Mo at 1.91–2.03 Å, 2 Ba at 2.98–3.02 Å
O ×1; neighbours 1 Se at 1.70 Å, 1 Mo at 2.12 Å, 1 Ba at 2.76 Å
O ×1; neighbours 1 Se at 1.70 Å, 1 Mo at 2.20 Å, 1 Ba at 2.90 Å
O ×1; neighbours 1 Se at 1.68 Å, 1 Mo at 2.15 Å, 1 Ba at 3.19 Å
O ×1; neighbours 1 Mo at 1.72 Å, 1 Ba at 2.79 Å
O ×1; neighbours 1 Mo at 1.72 Å, 1 Ba at 2.81 Å
O ×1; neighbours 1 Se at 1.69 Å, 1 Mo at 2.14 Å, 1 Ba at 2.86 Å
O ×1; neighbours 1 Se at 1.70 Å, 1 Mo at 2.04 Å
O ×1; neighbours 1 Se at 1.69 Å, 1 Mo at 2.15 Å, 1 Ba at 2.86 Å
O ×1; neighbours 1 Mo at 1.71 Å, 1 Ba at 2.71 Å
O ×1; neighbours 1 Se at 1.74 Å, 1 Mg at 2.03 Å, 1 Mo at 2.17 Å
O ×1; neighbours 1 Se at 1.69 Å, 1 Mo at 2.31 Å, 1 Ba at 2.85 Å
O ×1; neighbours 1 Mo at 1.70 Å, 1 Ba at 2.82 Å
O ×1; neighbours 1 Mo at 1.71 Å, 1 Ba at 2.85 Å
O ×1; neighbours 2 Mo at 1.84–2.05 Å, 2 Ba at 3.12–3.37 Å
O ×1; neighbours 1 Se at 1.70 Å, 1 Mo at 2.16 Å, 1 Ba at 2.70 Å
O ×1; neighbours 1 Se at 1.72 Å, 1 Mg at 2.20 Å, 1 Mo at 2.35 Å, 1 Ba at 2.92 Å
O ×1; neighbours 1 Se at 1.70 Å, 1 Mo at 2.08 Å
O ×1; neighbours 1 Mo at 1.83 Å, 1 Mg at 1.98 Å, 1 Ba at 2.77 Å
O ×1; neighbours 1 Se at 1.74 Å, 1 Mg at 2.07 Å, 1 Mo at 2.22 Å
O ×1; neighbours 1 Mo at 1.83 Å, 1 Mg at 1.97 Å, 1 Ba at 2.89 Å
Volume 485.0 Å³ per formula unit, formation energy -61.59 eV per formula unit